Relaxed crystal structures (calculated, machine-learned potential, ±1.2 kcal/mol per atom)

### PrHoZn2
Space group Fm-3m (No. 225), 16 atoms in the conventional cell
Cell: a = 7.188 Å
Pr ×4; neighbours 8 Zn at 3.11 Å, 6 Ho at 3.59 Å
Ho ×4; neighbours 8 Zn at 3.11 Å, 6 Pr at 3.59 Å
Zn ×8; neighbours 4 Pr at 3.11 Å, 4 Ho at 3.11 Å
Volume 92.9 Å³ per formula unit, formation energy -32 kcal/mol
Same arrangement of atoms: SrAcHg2, YbAcTl2, LaTmTl2, BaSrTl2

### HoPt
Space group Pnma (No. 62), 8 atoms in the conventional cell
Cell: a = 6.911 Å, b = 4.447 Å, c = 5.517 Å
Ho ×4; neighbours 7 Pt at 2.86–2.99 Å, 10 Ho at 3.66–4.45 Å
Pt ×4; neighbours 7 Ho at 2.86–2.99 Å, 2 Pt at 2.86 Å
Volume 42.4 Å³ per formula unit, formation energy -57 kcal/mol

### Ho3Pt4
Space group R-3 (No. 148), 42 atoms in the conventional cell
Cell: a = 13.035 Å, c = 5.620 Å
Ho ×18; neighbours 9 Pt at 2.82–3.24 Å, 9 Ho at 3.38–4.36 Å
Pt ×3; neighbours 2 Pt at 2.81 Å, 6 Ho at 2.85 Å
Pt ×3; neighbours 2 Pt at 2.81 Å, 6 Ho at 2.92 Å
Pt ×18; neighbours 7 Ho at 2.82–3.24 Å, 3 Pt at 2.85–2.93 Å
Volume 137.8 Å³ per formula unit, formation energy -193 kcal/mol
Same arrangement of atoms: Sm3Pt4, Tb3Pt4, Ce3Pd4, Tm3Pt4

### Ho5Pt3
Space group P6_3/mcm (No. 193), 16 atoms in the conventional cell
Cell: a = 8.355 Å, c = 6.053 Å
Ho ×4; neighbours 6 Pt at 2.98 Å, 8 Ho at 3.03–3.52 Å
Ho ×6; neighbours 5 Pt at 2.88–3.25 Å, 10 Ho at 3.52–3.69 Å
Pt ×6; neighbours 9 Ho at 2.88–3.25 Å
Volume 183.0 Å³ per formula unit, formation energy -185 kcal/mol
Same arrangement of atoms: Mo5Si3, Pr5Sb3, Er5Sb3, Tm5In3

### Ho3Pt
Space group Pnma (No. 62), 16 atoms in the conventional cell
Cell: a = 7.048 Å, b = 9.340 Å, c = 6.343 Å
Ho ×8; neighbours 3 Pt at 2.84–3.25 Å, 11 Ho at 3.46–4.07 Å
Ho ×4; neighbours 3 Pt at 2.78–3.79 Å, 12 Ho at 3.46–4.07 Å
Pt ×4; neighbours 9 Ho at 2.78–3.79 Å
Volume 104.4 Å³ per formula unit, formation energy -65 kcal/mol

### HoPt2
Space group Fd-3m (No. 227), 24 atoms in the conventional cell
Cell: a = 7.569 Å
Ho ×8; neighbours 12 Pt at 3.14 Å, 4 Ho at 3.28 Å
Pt ×16; neighbours 6 Pt at 2.68 Å, 6 Ho at 3.14 Å
Volume 54.2 Å³ per formula unit, formation energy -78 kcal/mol
Same arrangement of atoms: NbCo2, YCu2, ThRu2, TbFe2